## Crystal structure (computed, from a machine-learned potential, ±0.7 kcal/mol per atom)

### Ba2MgMo4P8O28
Space group P1 (No. 1), 43 atoms in the conventional cell
Cell: a = 7.629 Å, b = 7.741 Å, c = 10.015 Å, α = 99.08 °, β = 98.37 °, γ = 90.12 °
Ba ×1 at 0.4409 0.0210 0.8807; neighbours 10 O at 2.67–3.55 Å
Ba ×1 at 0.0143 0.4996 0.5057; neighbours 10 O at 2.54–3.44 Å
Mg ×1 at 0.6560 0.9813 0.2198; neighbours 4 O at 2.05–2.32 Å
Mo ×1 at 0.0123 0.0022 0.5111; neighbours 5 O at 2.12–2.66 Å
Mo ×1 at 0.9998 0.0106 0.0095; neighbours 6 O at 2.07–2.13 Å
Mo ×1 at 0.5273 0.4545 0.7448; neighbours 6 O at 2.08–2.12 Å
Mo ×1 at 0.4749 0.5461 0.2609; neighbours 6 O at 2.07–2.17 Å
P ×1 at 0.7607 0.7991 0.7095; neighbours 4 O at 1.51–1.62 Å
P ×1 at 0.1329 0.3082 0.8070; neighbours 4 O at 1.49–1.60 Å
P ×1 at 0.2576 0.1960 0.3016; neighbours 4 O at 1.50–1.63 Å
P ×1 at 0.8572 0.6929 0.1906; neighbours 4 O at 1.47–1.59 Å
P ×1 at 0.3924 0.7626 0.5560; neighbours 4 O at 1.49–1.61 Å
P ×1 at 0.2659 0.6540 0.9647; neighbours 4 O at 1.50–1.60 Å
P ×1 at 0.6221 0.2412 0.4493; neighbours 4 O at 1.49–1.62 Å
P ×1 at 0.7257 0.3535 0.0364; neighbours 4 O at 1.51–1.60 Å
O ×1 at 0.7936 0.9210 0.8450; neighbours 1 P at 1.51 Å, 1 Mo at 2.13 Å, 1 Ba at 2.86 Å
O ×1 at 0.9898 0.2936 0.6873; neighbours 1 P at 1.49 Å, 1 Ba at 2.63 Å, 1 Mo at 2.66 Å
O ×1 at 0.2088 0.0816 0.1660; neighbours 1 P at 1.50 Å, 1 Mo at 2.07 Å, 1 Ba at 3.55 Å
O ×1 at 0.9983 0.6486 0.2957; neighbours 1 P at 1.47 Å, 1 Ba at 2.54 Å
O ×1 at 0.7456 0.6069 0.7188; neighbours 1 P at 1.51 Å, 1 Mo at 2.11 Å, 1 Ba at 3.19 Å
O ×1 at 0.3178 0.2932 0.7642; neighbours 1 P at 1.53 Å, 1 Mo at 2.08 Å, 1 Ba at 2.67 Å
O ×1 at 0.2711 0.3900 0.2990; neighbours 1 P at 1.51 Å, 1 Mo at 2.08 Å, 1 Ba at 3.08 Å
O ×1 at 0.6760 0.7236 0.2422; neighbours 1 P at 1.55 Å, 1 Mg at 2.05 Å, 1 Mo at 2.11 Å
O ×1 at 0.8828 0.8230 0.6081; neighbours 1 P at 1.51 Å, 1 Mo at 2.13 Å, 1 Ba at 2.80 Å
O ×1 at 0.1221 0.1734 0.9004; neighbours 1 P at 1.52 Å, 1 Mo at 2.09 Å, 1 Ba at 2.72 Å
O ×1 at 0.1486 0.1709 0.4117; neighbours 1 P at 1.51 Å, 1 Mo at 2.12 Å, 1 Ba at 2.82 Å
O ×1 at 0.8829 0.8636 0.1359; neighbours 1 P at 1.53 Å, 1 Mo at 2.11 Å, 1 Mg at 2.17 Å
O ×1 at 0.5649 0.8587 0.6505; neighbours 2 P at 1.61 Å, 1 Ba at 2.74 Å
O ×1 at 0.1280 0.4990 0.8939; neighbours 2 P at 1.60 Å
O ×1 at 0.6756 0.3111 0.8827; neighbours 1 P at 1.51 Å, 1 Mo at 2.11 Å, 1 Ba at 2.86 Å
O ×1 at 0.5898 0.2538 0.5937; neighbours 1 P at 1.49 Å, 1 Mo at 2.10 Å
O ×1 at 0.3024 0.6480 0.1148; neighbours 1 P at 1.50 Å, 1 Mo at 2.07 Å
O ×1 at 0.4151 0.7492 0.4091; neighbours 1 P at 1.49 Å, 1 Mo at 2.08 Å
O ×1 at 0.5605 0.3668 0.1054; neighbours 1 P at 1.52 Å, 1 Mo at 2.10 Å, 1 Ba at 3.25 Å
O ×1 at 0.6494 0.4169 0.4041; neighbours 1 P at 1.52 Å, 1 Mo at 2.17 Å, 1 Ba at 2.86 Å
O ×1 at 0.4309 0.6416 0.8937; neighbours 1 P at 1.53 Å, 1 Mo at 2.12 Å, 1 Ba at 2.96 Å
O ×1 at 0.4599 0.1358 0.3470; neighbours 2 P at 1.62–1.63 Å, 1 Mg at 2.32 Å
O ×1 at 0.8472 0.2177 0.0913; neighbours 1 P at 1.52 Å, 1 Mo at 2.11 Å
O ×1 at 0.7694 0.1153 0.4104; neighbours 1 P at 1.54 Å, 1 Mg at 2.09 Å, 1 Mo at 2.23 Å, 1 Ba at 3.44 Å
O ×1 at 0.1697 0.8184 0.9327; neighbours 1 P at 1.52 Å, 1 Mo at 2.10 Å, 1 Ba at 2.75 Å
O ×1 at 0.2460 0.8817 0.5979; neighbours 1 P at 1.51 Å, 1 Mo at 2.15 Å, 2 Ba at 3.03–3.37 Å
O ×1 at 0.8264 0.5394 0.0631; neighbours 2 P at 1.59 Å
O ×1 at 0.3706 0.5844 0.6000; neighbours 1 P at 1.53 Å, 1 Mo at 2.12 Å, 1 Ba at 2.79 Å
Volume 577.6 Å³ per formula unit, formation energy -2354 kcal/mol

---

## Crystal structures (±0.03 eV per atom)

### Ba2MgMo4P8O28
Space group C2 (No. 5), 86 atoms in the conventional cell
Cell: a = 11.796 Å, b = 10.416 Å, c = 10.279 Å, β = 109.25 °
Ba ×4 at 0.2429 0.7577 0.7142
Mg ×2 at 0.5000 0.5820 0.0000
Mo ×4 at 0.9848 0.0002 0.2721
Mo ×2 at 0.5000 0.9426 0.5000
Mo ×2 at 0.5000 0.0526 0.0000
P ×4 at 0.7579 0.0353 0.4671
P ×4 at 0.2391 0.9687 0.0224
P ×4 at 0.5440 0.1843 0.3128
P ×4 at 0.4453 0.8133 0.1920
O ×4 at 0.8478 0.0799 0.6028
O ×4 at 0.1637 0.9111 0.8856
O ×4 at 0.6733 0.9312 0.4839
O ×4 at 0.3298 0.0657 0.0121
O ×4 at 0.8125 0.9984 0.3606
O ×4 at 0.1621 0.0255 0.1004
O ×4 at 0.6759 0.1633 0.4230
O ×4 at 0.5427 0.8085 0.6588
O ×4 at 0.4501 0.1791 0.8305
O ×4 at 0.4687 0.9014 0.8481
O ×4 at 0.5402 0.0849 0.6572
O ×4 at 0.3107 0.8463 0.1044
O ×4 at 0.5331 0.6760 0.8516
O ×4 at 0.4923 0.3140 0.6465
Volume 596.2 Å³ per formula unit, formation energy −103.13 eV per formula unit

### BaMgMoP2O8
Space group P1 (No. 1), 13 atoms in the conventional cell
Cell: a = 4.971 Å, b = 4.973 Å, c = 7.759 Å, α = 88.84 °, β = 89.06 °, γ = 67.05 °
Ba ×1 at 0.0074 0.9804 0.9710
Mg ×1 at 0.3896 0.2364 0.3574
Mo ×1 at 0.0117 0.9931 0.4875
P ×1 at 0.3772 0.3806 0.7214
P ×1 at 0.6058 0.6358 0.2581
O ×1 at 0.2833 0.6712 0.3020
O ×1 at 0.6275 0.7282 0.0750
O ×1 at 0.7086 0.2478 0.6841
O ×1 at 0.2347 0.2522 0.5886
O ×1 at 0.7013 0.8106 0.3859
O ×1 at 0.2514 0.7130 0.6855
O ×1 at 0.3126 0.3271 0.9079
O ×1 at 0.7640 0.2987 0.2839
Volume 176.6 Å³ per formula unit, formation energy −32.47 eV per formula unit

### Ba2MgMo4Se4O22
Space group Cm (No. 8), 66 atoms in the conventional cell
Cell: a = 8.256 Å, b = 15.017 Å, c = 7.919 Å, β = 91.50 °
Ba ×2 at 0.7151 0.0000 0.6970
Ba ×2 at 0.7795 0.5000 0.1354
Mg ×2 at 0.5047 0.5000 0.4298
Mo ×4 at 0.7647 0.3846 0.6535
Mo ×4 at 0.7505 0.1007 0.1671
Se ×4 at 0.3945 0.2918 0.8176
Se ×4 at 0.5709 0.2914 0.2962
O ×4 at 0.0418 0.4046 0.1437
O ×2 at 0.6626 0.5000 0.6191
O ×4 at 0.6596 0.3851 0.3945
O ×4 at 0.9913 0.1312 0.7052
O ×4 at 0.8010 0.3981 0.8661
O ×4 at 0.3216 0.4157 0.3830
O ×4 at 0.2437 0.3519 0.8978
O ×4 at 0.7348 0.2426 0.2177
O ×4 at 0.4510 0.0923 0.5738
O ×4 at 0.2714 0.2441 0.6499
O ×2 at 0.8332 0.0000 0.0454
O ×4 at 0.5014 0.3509 0.1264
Volume 490.7 Å³ per formula unit, formation energy −60.43 eV per formula unit

### Ba2MgMo4Se4O22
Space group P1 (No. 1), 33 atoms in the conventional cell
Cell: a = 7.531 Å, b = 7.910 Å, c = 9.039 Å, α = 115.65 °, β = 91.17 °, γ = 91.40 °
Ba ×1 at 0.6939 0.7508 0.9698
Ba ×1 at 0.1936 0.2268 0.0045
Mg ×1 at 0.6077 0.7881 0.3336
Mo ×1 at 0.6636 0.1550 0.7975
Mo ×1 at 0.1562 0.8409 0.2274
Mo ×1 at 0.6726 0.3727 0.2121
Mo ×1 at 0.1649 0.6149 0.7890
Se ×1 at 0.8344 0.7480 0.6032
Se ×1 at 0.3063 0.8782 0.5877
Se ×1 at 0.8257 0.1310 0.4324
Se ×1 at 0.3126 0.2993 0.4225
O ×1 at 0.1055 0.4207 0.8171
O ×1 at 0.5745 0.1707 0.9945
O ×1 at 0.3951 0.0947 0.7086
O ×1 at 0.6633 0.1953 0.3419
O ×1 at 0.3988 0.3798 0.2908
O ×1 at 0.8868 0.1386 0.8309
O ×1 at 0.3913 0.6245 0.8123
O ×1 at 0.8872 0.6080 0.6933
O ×1 at 0.1518 0.9343 0.4782
O ×1 at 0.8615 0.9137 0.2755
O ×1 at 0.6214 0.5491 0.1383
O ×1 at 0.7011 0.6146 0.4344
O ×1 at 0.6588 0.8534 0.7211
O ×1 at 0.6539 0.3731 0.8034
O ×1 at 0.3999 0.8528 0.2322
O ×1 at 0.0994 0.8063 0.9883
O ×1 at 0.1791 0.8580 0.7304
O ×1 at 0.1594 0.1416 0.2876
O ×1 at 0.6927 0.0317 0.5321
O ×1 at 0.8877 0.3122 0.1770
O ×1 at 0.1791 0.4806 0.5302
O ×1 at 0.0901 0.6138 0.1737
Volume 485.0 Å³ per formula unit, formation energy −61.34 eV per formula unit

### Ba2MgMo4Se4O22
Space group P1 (No. 1), 33 atoms in the conventional cell
Cell: a = 7.672 Å, b = 7.852 Å, c = 8.829 Å, α = 87.85 °, β = 65.14 °, γ = 87.61 °
Ba ×1 at 0.7796 0.3462 0.9912
Ba ×1 at 0.2311 0.8092 0.0111
Mg ×1 at 0.3675 0.4779 0.3627
Mo ×1 at 0.3650 0.3396 0.7776
Mo ×1 at 0.6144 0.8564 0.2377
Mo ×1 at 0.1476 0.3105 0.2020
Mo ×1 at 0.8330 0.8390 0.7981
Se ×1 at 0.1300 0.1688 0.5938
Se ×1 at 0.3132 0.7153 0.5940
Se ×1 at 0.7134 0.2126 0.4128
Se ×1 at 0.9083 0.6784 0.4344
O ×1 at 0.6062 0.9047 0.8261
O ×1 at 0.1854 0.4264 0.9808
O ×1 at 0.4088 0.6095 0.7110
O ×1 at 0.8520 0.3725 0.2882
O ×1 at 0.1338 0.5892 0.3144
O ×1 at 0.3084 0.1281 0.8081
O ×1 at 0.8196 0.6203 0.8011
O ×1 at 0.9177 0.1073 0.7412
O ×1 at 0.4789 0.8641 0.4938
O ×1 at 0.6833 0.1157 0.2598
O ×1 at 0.3944 0.3435 0.1731
O ×1 at 0.0598 0.2609 0.4506
O ×1 at 0.1466 0.3617 0.6764
O ×1 at 0.5814 0.3379 0.7899
O ×1 at 0.5842 0.6236 0.2394
O ×1 at 0.8265 0.8720 0.0054
O ×1 at 0.1425 0.8288 0.7432
O ×1 at 0.8812 0.7989 0.2839
O ×1 at 0.4993 0.3292 0.5025
O ×1 at 0.1166 0.1143 0.1439
O ×1 at 0.9688 0.8332 0.5348
O ×1 at 0.4345 0.9346 0.1882
Volume 482.0 Å³ per formula unit, formation energy −61.33 eV per formula unit

### Ba2MgMo4Se4O22
Space group P1 (No. 1), 33 atoms in the conventional cell
Cell: a = 7.776 Å, b = 7.958 Å, c = 8.858 Å, α = 63.34 °, β = 89.30 °, γ = 87.18 °
Ba ×1 at 0.7000 0.8119 0.9991
Ba ×1 at 0.1499 0.1874 0.9991
Mg ×1 at 0.3890 0.5521 0.9937
Mo ×1 at 0.6529 0.3739 0.7776
Mo ×1 at 0.1645 0.6291 0.2147
Mo ×1 at 0.6552 0.1623 0.2110
Mo ×1 at 0.1611 0.8442 0.7829
Se ×1 at 0.8107 0.1176 0.5719
Se ×1 at 0.3082 0.2734 0.5881
Se ×1 at 0.8227 0.6938 0.4277
Se ×1 at 0.3167 0.8620 0.4139
O ×1 at 0.1643 0.5992 0.8414
O ×1 at 0.6016 0.1570 0.0097
O ×1 at 0.3859 0.3307 0.7348
O ×1 at 0.6960 0.8664 0.2785
O ×1 at 0.3902 0.0687 0.2712
O ×1 at 0.8722 0.3498 0.8121
O ×1 at 0.3746 0.8576 0.8427
O ×1 at 0.8970 0.9020 0.7097
O ×1 at 0.1974 0.4820 0.4669
O ×1 at 0.9044 0.6079 0.2945
O ×1 at 0.5672 0.3881 0.1660
O ×1 at 0.6656 0.0489 0.4693
O ×1 at 0.6730 0.1424 0.7107
O ×1 at 0.5625 0.5504 0.8334
O ×1 at 0.3786 0.6909 0.1632
O ×1 at 0.0633 0.8193 0.0078
O ×1 at 0.1408 0.1484 0.7030
O ×1 at 0.1503 0.8525 0.2937
O ×1 at 0.6690 0.5362 0.5225
O ×1 at 0.8714 0.1972 0.1907
O ×1 at 0.1975 0.9417 0.5337
O ×1 at 0.1746 0.4393 0.1650
Volume 489.2 Å³ per formula unit, formation energy −60.92 eV per formula unit

### Ba2MgMo4Se4O22
Space group P1 (No. 1), 33 atoms in the conventional cell
Cell: a = 7.810 Å, b = 7.873 Å, c = 8.840 Å, α = 90.46 °, β = 115.10 °, γ = 90.49 °
Ba ×1 at 0.7807 0.3249 0.0079
Ba ×1 at 0.2309 0.8189 0.0067
Mg ×1 at 0.3672 0.1081 0.7307
Mo ×1 at 0.1345 0.3516 0.7698
Mo ×1 at 0.8520 0.8363 0.2156
Mo ×1 at 0.3756 0.3422 0.2049
Mo ×1 at 0.6434 0.8208 0.7923
Se ×1 at 0.6930 0.1950 0.5781
Se ×1 at 0.8763 0.6975 0.5797
Se ×1 at 0.1030 0.2014 0.4102
Se ×1 at 0.2849 0.6883 0.4179
O ×1 at 0.4402 0.8938 0.8332
O ×1 at 0.1882 0.4222 0.0012
O ×1 at 0.0796 0.6065 0.7195
O ×1 at 0.1311 0.3203 0.2656
O ×1 at 0.3579 0.6024 0.2798
O ×1 at 0.1191 0.1293 0.7723
O ×1 at 0.6827 0.6138 0.8431
O ×1 at 0.6125 0.1023 0.7116
O ×1 at 0.9684 0.8233 0.4782
O ×1 at 0.8971 0.1055 0.2885
O ×1 at 0.5820 0.3940 0.1924
O ×1 at 0.4974 0.3094 0.4636
O ×1 at 0.8311 0.3451 0.7136
O ×1 at 0.3863 0.3471 0.8061
O ×1 at 0.8765 0.6230 0.1874
O ×1 at 0.8365 0.9196 0.0125
O ×1 at 0.8653 0.8431 0.7193
O ×1 at 0.1633 0.8548 0.2990
O ×1 at 0.0306 0.3499 0.5088
O ×1 at 0.3526 0.1294 0.1554
O ×1 at 0.4876 0.7955 0.5414
O ×1 at 0.6239 0.8483 0.1936
Volume 492.2 Å³ per formula unit, formation energy −61.04 eV per formula unit

### Ba2MgVMoO6
Space group Immm (No. 71), 22 atoms in the conventional cell
Cell: a = 5.669 Å, b = 5.745 Å, c = 9.103 Å
Ba ×4 at 0.5000 0.5000 0.6964
Mg ×2 at 0.0000 0.0000 0.5000
V ×2 at 0.5000 0.0000 0.5000
Mo ×2 at 0.5000 0.0000 0.0000
O ×8 at 0.2476 0.7643 0.5000
O ×4 at 0.5000 0.0000 0.7558
Volume 148.2 Å³ per formula unit, formation energy −26.06 eV per formula unit